Relaxed crystal structures (calculated, ±1.2 kcal/mol per atom)

CdPr6Ge2S14
Space group P3 (No. 143), 23 atoms in the conventional cell
Cell: a = 10.167 Å, c = 5.723 Å
Pr ×3; neighbours 8 S at 2.84–3.09 Å
Pr ×3; neighbours 8 S at 2.85–3.06 Å
Cd ×1; neighbours 6 S at 2.67–2.70 Å
Ge ×1; neighbours 4 S at 2.17–2.22 Å
Ge ×1; neighbours 4 S at 2.17–2.22 Å
S ×3; neighbours 1 Cd at 2.67 Å, 4 Pr at 2.85–3.09 Å
S ×3; neighbours 1 Cd at 2.70 Å, 4 Pr at 2.84–3.06 Å
S ×1; neighbours 1 Ge at 2.17 Å, 3 Pr at 3.01 Å
S ×1; neighbours 1 Ge at 2.17 Å, 3 Pr at 3.01 Å
S ×3; neighbours 1 Ge at 2.22 Å, 3 Pr at 2.86–3.00 Å
S ×3; neighbours 1 Ge at 2.22 Å, 3 Pr at 2.87–3.02 Å
Volume 512.3 Å³ per formula unit, formation energy −961 kcal/mol

Sr2CdGe
Space group Fm-3m (No. 225), 16 atoms in the conventional cell
Cell: a = 7.789 Å
Sr ×8; neighbours 4 Ge at 3.37 Å, 4 Cd at 3.37 Å, 6 Sr at 3.89 Å
Cd ×4; neighbours 8 Sr at 3.37 Å
Ge ×4; neighbours 8 Sr at 3.37 Å
Volume 118.1 Å³ per formula unit, formation energy −42 kcal/mol

CdTl2GeTe4
Space group I-42m (No. 121), 16 atoms in the conventional cell
Cell: a = 8.329 Å, c = 7.063 Å
Tl ×4; neighbours 4 Te at 3.46 Å, 2 Tl at 3.53 Å
Cd ×2; neighbours 4 Te at 2.83 Å
Ge ×2; neighbours 4 Te at 2.61 Å
Te ×8; neighbours 1 Ge at 2.61 Å, 1 Cd at 2.83 Å, 2 Tl at 3.46 Å
Volume 245.0 Å³ per formula unit, formation energy −55 kcal/mol

Yb2CdGe2
Space group P4/mbm (No. 127), 10 atoms in the conventional cell
Cell: a = 7.203 Å, c = 4.273 Å
Yb ×4; neighbours 6 Ge at 2.97–3.05 Å, 4 Cd at 3.41 Å, 7 Yb at 3.55–4.27 Å
Cd ×2; neighbours 4 Ge at 2.85 Å, 8 Yb at 3.41 Å
Ge ×4; neighbours 1 Ge at 2.52 Å, 2 Cd at 2.85 Å, 6 Yb at 2.97–3.05 Å
Volume 110.8 Å³ per formula unit, formation energy −69 kcal/mol

Cd2Hg2HSe2O10
Space group P2/c (No. 13), 34 atoms in the conventional cell
Cell: a = 7.643 Å, b = 6.250 Å, c = 11.658 Å, β = 119.20 °
Cd ×4; neighbours 5 O at 2.20–2.33 Å
Hg ×2; neighbours 4 O at 2.05–2.73 Å
Hg ×2; neighbours 6 O at 2.06–2.68 Å
H ×2
Se ×4; neighbours 4 O at 1.62–1.67 Å
O ×4; neighbours 1 Se at 1.63 Å, 1 Cd at 2.33 Å
O ×4; neighbours 1 Se at 1.67 Å, 1 Cd at 2.21 Å
O ×4; neighbours 1 Se at 1.64 Å, 1 Cd at 2.20 Å, 1 Hg at 2.68 Å
O ×4; neighbours 1 Se at 1.62 Å, 2 Hg at 2.65–2.73 Å
O ×4; neighbours 2 Hg at 2.05 Å, 2 Cd at 2.27–2.33 Å
Volume 243.0 Å³ per formula unit, formation energy −291 kcal/mol

KCdH8P3O13
Space group P-1 (No. 2), 104 atoms in the conventional cell
Cell: a = 7.395 Å, b = 11.304 Å, c = 14.237 Å, α = 82.30 °, β = 89.36 °, γ = 82.18 °
K ×2; neighbours 7 O at 2.69–3.24 Å
K ×2; neighbours 9 O at 2.74–3.35 Å
Cd ×2; neighbours 6 O at 2.20–2.33 Å
Cd ×2; neighbours 6 O at 2.22–2.34 Å
P ×2; neighbours 4 O at 1.48–1.60 Å
P ×2; neighbours 4 O at 1.48–1.61 Å
P ×2; neighbours 4 O at 1.48–1.60 Å
P ×2; neighbours 4 O at 1.48–1.60 Å
P ×2; neighbours 4 O at 1.49–1.59 Å
P ×2; neighbours 4 O at 1.47–1.60 Å
H ×2; neighbours 1 O at 0.97 Å
H ×2; neighbours 1 O at 0.97 Å
H ×2; neighbours 1 O at 0.98 Å
H ×2; neighbours 1 O at 0.98 Å
H ×2; neighbours 1 O at 0.98 Å
H ×2; neighbours 1 O at 0.98 Å
H ×2; neighbours 1 O at 0.98 Å
H ×2; neighbours 1 O at 0.97 Å
H ×2; neighbours 1 O at 0.98 Å
H ×2; neighbours 1 O at 0.99 Å
H ×2; neighbours 1 O at 0.97 Å
H ×2; neighbours 1 O at 0.97 Å
H ×2; neighbours 1 O at 0.98 Å
H ×2; neighbours 1 O at 0.98 Å
H ×2; neighbours 1 O at 0.97 Å
H ×2; neighbours 1 O at 0.96 Å
O ×2; neighbours 1 P at 1.48 Å
O ×2; neighbours 1 P at 1.49 Å, 1 Cd at 2.34 Å, 1 K at 2.75 Å
O ×2; neighbours 2 P at 1.60 Å, 1 K at 3.29 Å
O ×2; neighbours 1 P at 1.48 Å, 1 K at 2.91 Å
O ×2; neighbours 1 P at 1.49 Å, 1 Cd at 2.32 Å, 1 K at 2.90 Å
O ×2; neighbours 2 P at 1.59–1.61 Å, 1 K at 3.35 Å
O ×2; neighbours 1 P at 1.49 Å, 1 Cd at 2.28 Å
O ×2; neighbours 1 P at 1.48 Å, 1 Cd at 2.20 Å
O ×2; neighbours 2 P at 1.60 Å
O ×2; neighbours 1 P at 1.48 Å, 1 K at 2.69 Å
O ×2; neighbours 1 P at 1.49 Å, 1 Cd at 2.22 Å, 1 K at 2.97 Å
O ×2; neighbours 2 P at 1.59 Å
O ×2; neighbours 1 P at 1.49 Å
O ×2; neighbours 1 P at 1.49 Å, 1 Cd at 2.26 Å
O ×2; neighbours 2 P at 1.59 Å
O ×2; neighbours 1 P at 1.49 Å, 1 Cd at 2.25 Å, 1 K at 2.74 Å
O ×2; neighbours 1 P at 1.47 Å, 1 K at 2.74 Å
O ×2; neighbours 2 P at 1.60 Å
O ×2; neighbours 2 H at 0.97 Å, 1 K at 2.72 Å
O ×2; neighbours 2 H at 0.98 Å, 1 Cd at 2.28 Å, 1 K at 2.85 Å
O ×2; neighbours 2 H at 0.98 Å, 1 Cd at 2.33 Å, 1 K at 2.83 Å
O ×2; neighbours 2 H at 0.97 Å, 1 Cd at 2.26 Å
O ×2; neighbours 2 H at 0.98 Å, 1 Cd at 2.28 Å
O ×2; neighbours 2 H at 0.97 Å, 1 K at 2.72 Å
O ×2; neighbours 2 H at 0.98 Å, 1 Cd at 2.31 Å, 1 K at 3.24 Å
O ×2; neighbours 2 H at 0.96 Å, 2 K at 2.76–2.83 Å
Volume 292.1 Å³ per formula unit, formation energy −1085 kcal/mol

* * *

Relaxed crystal structure (±0.05 eV per atom)

### K2Cd3H10S4O21
Space group Pc (No. 7), 160 atoms in the conventional cell
Cell: a = 19.582 Å, b = 9.580 Å, c = 10.054 Å, β = 102.55 °
K: neighbours 10 O at 2.71–3.43 Å, 0 to 2 H at 2.68 Å
Cd: neighbours 5 to 6 O at 2.17–2.35 Å
H: neighbours 0 to 1 O at 0.97–1.00 Å, 0 to 1 K at 2.68 Å
S: neighbours 4 O at 1.46–1.50 Å
O: neighbours 0 to 1 S at 1.46–1.50 Å, 0 to 2 Cd at 2.17–2.35 Å, 0 to 3 K at 2.71–3.43 Å, 0 to 2 H at 0.97–1.00 Å, 0 to 1 O at 1.44 Å
Volume 460.2 Å³ per formula unit, formation energy -53.31 eV per formula unit